Reaction energies between solids at 0 K (computed, machine-learned potential)

2 CsF + MgI2 -> 2 CsI + MgF2
Formation energies (eV): CsF −5.755; MgI2 −3.808; CsI −3.609; MgF2 −11.684.
ΔE = 2×(−3.609) + 1×(−11.684) − 2×(−5.755) − 1×(−3.808) ≈ −3.58 ± 0.05 eV

3 Na2O + La2S3 -> 3 Na2S + La2O3
Formation energies (eV): Na2O −4.2905; La2S3 −12.4519; Na2S −3.8522; La2O3 −18.5721.
ΔE = 3×(−3.8522) + 1×(−18.5721) − 3×(−4.2905) − 1×(−12.4519) ≈ −4.81 ± 0.3 eV

2 MgSe + HfS2 -> 2 MgS + HfSe2
Formation energies (eV): MgSe −3.044; HfS2 −5.339; MgS −3.491; HfSe2 −4.607.
ΔE = 2×(−3.491) + 1×(−4.607) − 2×(−3.044) − 1×(−5.339) ≈ −0.16 ± 0.2 eV

3 Na2O + Sc2S3 -> 3 Na2S + Sc2O3
Formation energies (eV): Na2O −4.29; Sc2S3 −11.07; Na2S −3.85; Sc2O3 −19.93.
ΔE = 3×(−3.85) + 1×(−19.93) − 3×(−4.29) − 1×(−11.07) = −7.54 ± 0.3 eV

RbBr + CsF -> RbF + CsBr
Formation energies (eV): RbBr −4.03; CsF −5.76; RbF −5.78; CsBr −4.15.
ΔE = 1×(−5.78) + 1×(−4.15) − 1×(−4.03) − 1×(−5.76) = −0.14 ± 0.03 eV

ZrF4 + HfTe2 -> ZrTe2 + HfF4
Formation energies (eV): ZrF4 −19.89; HfTe2 −2.97; ZrTe2 −3.08; HfF4 −20.12.
ΔE = 1×(−3.08) + 1×(−20.12) − 1×(−19.89) − 1×(−2.97) = −0.34 ± 0.2 eV

Li3N + GdCl3 -> 3 LiCl + GdN
Formation energies (eV): Li3N −1.74; GdCl3 −10.53; LiCl −4.25; GdN −3.50.
ΔE = 3×(−4.25) + 1×(−3.50) − 1×(−1.74) − 1×(−10.53) = −3.98 ± 0.3 eV

3 Na2O + 2 NdBr3 -> 6 NaBr + Nd2O3
Formation energies (eV): Na2O −4.29; NdBr3 −8.72; NaBr −3.68; Nd2O3 −18.72.
ΔE = 6×(−3.68) + 1×(−18.72) − 3×(−4.29) − 2×(−8.72) = −10.49 ± 0.3 eV

Cs2S + BaF2 -> 2 CsF + BaS
Formation energies (eV): Cs2S −3.743; BaF2 −12.581; CsF −5.755; BaS −4.907.
ΔE = 2×(−5.755) + 1×(−4.907) − 1×(−3.743) − 1×(−12.581) ≈ −0.09 ± 0.14 eV

4 LuBr3 + 3 HfS2 -> 2 Lu2S3 + 3 HfBr4
Formation energies (eV): LuBr3 −7.962; HfS2 −5.339; Lu2S3 −11.690; HfBr4 −7.345.
ΔE = 2×(−11.690) + 3×(−7.345) − 4×(−7.962) − 3×(−5.339) ≈ 2.45 ± 0.6 eV

---

La2S3 + Nd2Se3 → La2Se3 + Nd2S3   -3 ± 7 kcal/mol
3 CdS + Y2Te3 → 3 CdTe + Y2S3   -50 ± 8 kcal/mol
2 KCl + Rb2O → K2O + 2 RbCl   -6 ± 3 kcal/mol
2 LiCl + ZnF2 → 2 LiF + ZnCl2   -16 ± 1.2 kcal/mol

---

6 Li2O + Hf3N4 = 4 Li3N + 3 HfO2   7.86 ± 0.9 eV
Zn3N2 + Gd2Se3 = 3 ZnSe + 2 GdN   -1.47 ± 0.3 eV
Rb2S + Ag2Se = Rb2Se + Ag2S   0.01 ± 0.18 eV
2 ScN + Y2S3 = Sc2S3 + 2 YN   1.94 ± 0.3 eV
3 SrTe + Nd2Se3 = 3 SrSe + Nd2Te3   0.25 ± 0.3 eV
2 BaTe + ZrBr4 = 2 BaBr2 + ZrTe2   -2.94 ± 0.3 eV

---

Al2S3 + 2 ScI3 = 2 AlI3 + Sc2S3   -33 ± 30 kJ/mol
3 Rb2Se + 2 ScCl3 = 6 RbCl + Sc2Se3   -580 ± 50 kJ/mol

---

Cs2S + BeSe -> Cs2Se + BeS   -0.70 ± 0.15 eV
Ca3N2 + 2 LaI3 -> 3 CaI2 + 2 LaN   -4.18 ± 0.4 eV
2 Na3N + 3 ZnTe -> 3 Na2Te + Zn3N2   -8.23 ± 0.5 eV
AlF3 + ScBr3 -> AlBr3 + ScF3   0.79 ± 0.06 eV
SrI2 + ZnCl2 -> SrCl2 + ZnI2   -0.69 ± 0.04 eV
2 GaBr3 + Nd2Te3 -> Ga2Te3 + 2 NdBr3   -3.14 ± 0.4 eV
3 AgI + ScF3 -> 3 AgF + ScI3   7.52 ± 0.07 eV
ZnS + CdF2 -> ZnF2 + CdS   -0.20 ± 0.11 eV

---

K2O + CaBr2 = 2 KBr + CaO   -4.01 ± 0.1 eV
3 CaBr2 + Gd2Te3 = 3 CaTe + 2 GdBr3   0.91 ± 0.4 eV
GaF3 + ScN = GaN + ScF3   -2.46 ± 0.2 eV